## Crystal structure (calculated, ±0.03 eV/atom)

FeN3Cl5
Space group P1 (No. 1), 36 atoms in the conventional cell
Cell: a = 4.668 Å, b = 8.925 Å, c = 19.558 Å, α = 90.01 °, β = 90.77 °, γ = 90.03 °
Fe ×1 at 0.0070 0.1737 0.5371; neighbours 1 N at 1.53 Å, 3 Cl at 2.12 Å
Fe ×1 at 0.4964 0.3199 0.0330; neighbours 1 N at 1.53 Å, 3 Cl at 2.12 Å
Fe ×1 at 0.9890 0.6737 0.4630; neighbours 1 N at 1.53 Å, 3 Cl at 2.12 Å
Fe ×1 at 0.5072 0.8199 0.9670; neighbours 1 N at 1.53 Å, 3 Cl at 2.12 Å
N ×1 at 0.2399 0.0759 0.5051; neighbours 1 Fe at 1.53 Å
N ×1 at 0.2615 0.4199 0.0019; neighbours 1 Fe at 1.53 Å
N ×1 at 0.7556 0.5760 0.4949; neighbours 1 Fe at 1.53 Å
N ×1 at 0.7422 0.9200 0.9981; neighbours 1 Fe at 1.53 Å
N ×1 at 0.3027 0.1420 0.7425; neighbours 1 Cl at 1.47 Å
N ×1 at 0.2000 0.3618 0.2352; neighbours 1 Cl at 1.47 Å
N ×1 at 0.6977 0.6429 0.2573; neighbours 1 Cl at 1.47 Å
N ×1 at 0.8012 0.8607 0.7646; neighbours 1 Cl at 1.47 Å
N ×1 at 0.0579 0.8520 0.1988; neighbours 2 Cl at 1.65–1.69 Å
N ×1 at 0.4539 0.6574 0.6960; neighbours 2 Cl at 1.65–1.68 Å
N ×1 at 0.9445 0.3518 0.8012; neighbours 2 Cl at 1.65–1.68 Å
N ×1 at 0.5438 0.1573 0.3040; neighbours 2 Cl at 1.65–1.68 Å
Cl ×1 at 0.0132 0.2009 0.7552; neighbours 2 N at 1.47–1.65 Å
Cl ×1 at 0.4858 0.3016 0.2526; neighbours 2 N at 1.47–1.65 Å
Cl ×1 at 0.9877 0.7012 0.2448; neighbours 2 N at 1.47–1.65 Å
Cl ×1 at 0.5144 0.8016 0.7474; neighbours 2 N at 1.47–1.65 Å
Cl ×1 at 0.7652 0.5907 0.6658; neighbours 1 N at 1.68 Å
Cl ×1 at 0.7521 0.9270 0.1675; neighbours 1 N at 1.69 Å
Cl ×1 at 0.2311 0.0918 0.3340; neighbours 1 N at 1.68 Å
Cl ×1 at 0.2511 0.4262 0.8325; neighbours 1 N at 1.68 Å
Cl ×1 at 0.2275 0.5363 0.3958; neighbours 1 Fe at 2.12 Å
Cl ×1 at 0.2575 0.9526 0.8989; neighbours 1 Fe at 2.12 Å
Cl ×1 at 0.7683 0.0364 0.6043; neighbours 1 Fe at 2.12 Å
Cl ×1 at 0.7461 0.4526 0.1012; neighbours 1 Fe at 2.12 Å
Cl ×1 at 0.7416 0.2543 0.4563; neighbours 1 Fe at 2.12 Å
Cl ×1 at 0.7498 0.2394 0.9517; neighbours 1 Fe at 2.12 Å
Cl ×1 at 0.2542 0.7544 0.5438; neighbours 1 Fe at 2.12 Å
Cl ×1 at 0.2539 0.7393 0.0484; neighbours 1 Fe at 2.12 Å
Cl ×1 at 0.2164 0.3536 0.5885; neighbours 1 Fe at 2.13 Å
Cl ×1 at 0.2887 0.1408 0.0841; neighbours 1 Fe at 2.13 Å
Cl ×1 at 0.7801 0.8536 0.4115; neighbours 1 Fe at 2.13 Å
Cl ×1 at 0.7145 0.6408 0.9158; neighbours 1 Fe at 2.13 Å
Volume 203.7 Å³ per formula unit, formation energy 0.681 eV/atom

* * *

## Crystal structures (±3 kJ/mol per atom)

FeN2Cl5O
Space group P2_1/c (No. 14), 36 atoms in the conventional cell
Cell: a = 7.725 Å, b = 6.921 Å, c = 15.273 Å, β = 96.47 °
Fe ×4 at 0.8244 0.7846 0.8611; neighbours 1 O at 1.95 Å, 3 Cl at 2.17–2.18 Å
N ×4 at 0.5445 0.8134 0.6200; neighbours 1 Cl at 1.47 Å
N ×4 at 0.9130 0.7254 0.1206; neighbours 1 Cl at 1.46 Å
Cl ×4 at 0.7237 0.7160 0.0996; neighbours 2 N at 1.46 Å
Cl ×4 at 0.7445 0.5304 0.7839; neighbours 1 Fe at 2.17 Å
Cl ×4 at 0.7730 0.0453 0.7841; neighbours 1 Fe at 2.17 Å
Cl ×4 at 0.4656 0.7969 0.9289; neighbours 1 O at 1.66 Å
Cl ×4 at 0.0840 0.7346 0.4332; neighbours 1 Fe at 2.18 Å
O ×4 at 0.6790 0.8013 0.9574; neighbours 1 Cl at 1.66 Å, 1 Fe at 1.95 Å
Volume 202.9 Å³ per formula unit, formation energy 451 kJ/mol

---

FeN3ClO3
Space group P6_3mc (No. 186), 16 atoms in the conventional cell
Cell: a = 7.133 Å, c = 5.945 Å
Fe ×2 at 0.6667 0.3333 0.2858; neighbours 3 N at 1.70 Å, 1 Cl at 2.26 Å
N ×6 at 0.2054 0.4109 0.6812; neighbours 1 O at 1.15 Å, 1 Fe at 1.70 Å
Cl ×2 at 0.6667 0.3333 0.6658; neighbours 1 Fe at 2.26 Å
O ×6 at 0.1333 0.2665 0.5599; neighbours 1 N at 1.15 Å
Volume 131.0 Å³ per formula unit, formation energy -153 kJ/mol
Same arrangement of atoms: FeN3BrO3